Crystal structures (computed, ±1.2 kcal/mol per atom)

### Gd2Fe17N2
Space group C2/m (No. 12), 42 atoms in the conventional cell
Cell: a = 9.709 Å, b = 8.562 Å, c = 6.531 Å, β = 98.67 °
Gd ×4 at 0.8390 0.5000 0.1539; neighbours 2 N at 2.47 Å, 19 Fe at 3.07–3.34 Å
Fe ×4 at 0.0000 0.7078 0.5000; neighbours 10 Fe at 2.45–2.77 Å, 2 Gd at 3.11 Å
Fe ×8 at 0.1404 0.1425 0.7808; neighbours 1 N at 1.89 Å, 10 Fe at 2.43–2.72 Å, 2 Gd at 3.09–3.12 Å
Fe ×2 at 0.0000 0.0000 0.0000; neighbours 10 Fe at 2.45–2.67 Å, 2 Gd at 3.29 Å
Fe ×4 at 0.2500 0.7500 0.5000; neighbours 10 Fe at 2.43–2.63 Å, 2 Gd at 3.32 Å
Fe ×4 at 0.1538 0.5000 0.3551; neighbours 9 Fe at 2.47–2.69 Å, 3 Gd at 3.14–3.34 Å
Fe ×8 at 0.9018 0.7533 0.8412; neighbours 1 N at 1.93 Å, 9 Fe at 2.48–2.71 Å, 3 Gd at 3.10–3.32 Å
Fe ×4 at 0.5960 0.5000 0.4049; neighbours 13 Fe at 2.39–2.77 Å, 1 Gd at 3.07 Å
N ×4 at 0.2500 0.2500 0.0000; neighbours 4 Fe at 1.89–1.93 Å, 2 Gd at 2.47 Å
Volume 268.3 Å³ per formula unit, formation energy -69 kcal/mol

### Ba4TbRu3O12
Space group R-3m (No. 166), 60 atoms in the conventional cell
Cell: a = 5.841 Å, c = 29.079 Å
Ba ×6 at 0.3333 0.6667 0.9515; neighbours 12 O at 2.84–3.12 Å
Ba ×6 at 0.3333 0.6667 0.7963; neighbours 12 O at 2.93–3.06 Å
Tb ×3 at 0.3333 0.6667 0.6667; neighbours 6 O at 2.18 Å
Ru ×6 at 0.6667 0.3333 0.7472; neighbours 6 O at 1.92–2.02 Å, 1 Ru at 2.51 Å
Ru ×3 at 0.6667 0.3333 0.8333; neighbours 6 O at 2.01 Å, 2 Ru at 2.51 Å
O ×18 at 0.8247 0.6494 0.9563; neighbours 1 Ru at 1.92 Å, 1 Tb at 2.18 Å, 4 Ba at 2.92–3.12 Å
O ×18 at 0.8224 0.6447 0.7907; neighbours 2 Ru at 2.01–2.02 Å, 4 Ba at 2.84–2.93 Å
Volume 286.3 Å³ per formula unit, formation energy -1085 kcal/mol
Same arrangement of atoms: Ba4ErRu3O12, Ba4PrMn3O12, Ba4CeMn3O12, Ba4ZrRu3O12

### Li4Ni3Ti3Sn2O16
Space group P1 (No. 1), 28 atoms in the conventional cell
Cell: a = 5.821 Å, b = 5.852 Å, c = 9.574 Å, α = 89.80 °, β = 89.58 °, γ = 60.27 °
Li ×1 at 0.6667 0.6678 0.1076; neighbours 4 O at 1.91–2.02 Å
Li ×1 at 0.9894 0.9960 0.0075; neighbours 4 O at 1.77–2.04 Å
Li ×1 at 0.9952 0.9969 0.5057; neighbours 4 O at 1.78–1.95 Å
Li ×1 at 0.3361 0.3286 0.6006; neighbours 4 O at 1.93–1.97 Å
Ti ×1 at 0.8368 0.3416 0.7833; neighbours 6 O at 1.91–1.99 Å, 1 Ti at 2.89 Å
Ti ×1 at 0.3410 0.8321 0.7853; neighbours 6 O at 1.92–2.02 Å, 1 Ti at 2.89 Å
Ti ×1 at 0.1737 0.1642 0.2854; neighbours 6 O at 1.92–2.03 Å
Ni ×1 at 0.8279 0.8305 0.7869; neighbours 6 O at 2.01–2.07 Å
Ni ×1 at 0.6607 0.1665 0.2883; neighbours 6 O at 1.85–2.13 Å
Ni ×1 at 0.1716 0.6583 0.2847; neighbours 6 O at 1.89–2.08 Å
Sn ×1 at 0.6701 0.6696 0.5050; neighbours 6 O at 2.01–2.16 Å
Sn ×1 at 0.3406 0.3402 0.0114; neighbours 6 O at 2.00–2.13 Å
O ×1 at 0.8541 0.3243 0.4036; neighbours 1 Li at 1.93 Å, 1 Ti at 1.97 Å, 1 Sn at 2.01 Å, 1 Ni at 2.10 Å
O ×1 at 0.5157 0.5177 0.6643; neighbours 1 Li at 1.96 Å, 2 Ti at 1.98–1.99 Å, 1 Sn at 2.16 Å
O ×1 at 0.6553 0.6562 0.8975; neighbours 2 Ti at 1.93 Å, 1 Li at 2.02 Å, 1 Ni at 2.04 Å
O ×1 at 0.0063 0.0070 0.6915; neighbours 1 Li at 1.78 Å, 2 Ti at 1.91 Å, 1 Ni at 2.01 Å
O ×1 at 0.9783 0.0236 0.1914; neighbours 1 Li at 1.77 Å, 2 Ni at 1.85–2.06 Å, 1 Ti at 1.93 Å
O ×1 at 0.3209 0.8300 0.3947; neighbours 1 Ni at 1.94 Å, 1 Li at 1.95 Å, 1 Ti at 2.00 Å, 1 Sn at 2.06 Å
O ×1 at 0.9669 0.5072 0.6574; neighbours 1 Ti at 1.92 Å, 1 Li at 1.94 Å, 1 Ni at 2.06 Å, 1 Sn at 2.10 Å
O ×1 at 0.5054 0.9634 0.6554; neighbours 1 Li at 1.93 Å, 1 Ti at 1.94 Å, 1 Ni at 2.07 Å, 1 Sn at 2.08 Å
O ×1 at 0.1644 0.1692 0.8975; neighbours 2 Ti at 1.99–2.02 Å, 1 Li at 2.04 Å, 1 Sn at 2.07 Å
O ×1 at 0.8419 0.8433 0.3954; neighbours 1 Li at 1.88 Å, 2 Ni at 1.94–1.97 Å, 1 Sn at 2.03 Å
O ×1 at 0.4612 0.0323 0.1542; neighbours 1 Li at 1.91 Å, 1 Ti at 1.92 Å, 1 Sn at 2.09 Å, 1 Ni at 2.13 Å
O ×1 at 0.0365 0.4954 0.1671; neighbours 1 Ni at 1.89 Å, 1 Li at 1.96 Å, 1 Ti at 2.03 Å, 1 Sn at 2.13 Å
O ×1 at 0.3496 0.3063 0.3947; neighbours 2 Ni at 1.87–2.08 Å, 1 Ti at 1.92 Å, 1 Li at 1.97 Å
O ×1 at 0.6777 0.1735 0.9005; neighbours 1 Li at 1.89 Å, 1 Ti at 1.99 Å, 1 Sn at 2.00 Å, 1 Ni at 2.06 Å
O ×1 at 0.4855 0.4776 0.1723; neighbours 2 Ni at 1.92–1.94 Å, 1 Li at 1.97 Å, 1 Sn at 2.11 Å
O ×1 at 0.1708 0.6803 0.9029; neighbours 1 Li at 1.90 Å, 1 Ti at 1.97 Å, 1 Sn at 2.02 Å, 1 Ni at 2.07 Å
Volume 283.2 Å³ per formula unit, formation energy -1464 kcal/mol

### RuH8C5NCl3O3
Space group P2_1/c (No. 14), 84 atoms in the conventional cell
Cell: a = 11.314 Å, b = 9.794 Å, c = 11.296 Å, β = 119.29 °
H ×4 at 0.0115 0.6468 0.0348; neighbours 1 C at 1.09 Å
H ×4 at 0.0237 0.3743 0.8284; neighbours 1 C at 1.09 Å
H ×4 at 0.7750 0.2548 0.1126; neighbours 1 C at 1.09 Å
H ×4 at 0.1712 0.5713 0.8521; neighbours 1 C at 1.09 Å
H ×4 at 0.0585 0.7005 0.8515; neighbours 1 C at 1.09 Å
H ×4 at 0.8577 0.4074 0.8011; neighbours 1 C at 1.09 Å
H ×4 at 0.1594 0.6678 0.6578; neighbours 1 N at 1.03 Å
H ×4 at 0.9968 0.1414 0.8717; neighbours 1 N at 1.03 Å
Ru ×4 at 0.3307 0.3735 0.6392; neighbours 3 C at 1.89 Å, 3 Cl at 2.41–2.43 Å
C ×4 at 0.5028 0.8753 0.8644; neighbours 1 O at 1.13 Å, 1 Ru at 1.90 Å
C ×4 at 0.4195 0.3651 0.8319; neighbours 1 O at 1.14 Å, 1 Ru at 1.90 Å
C ×4 at 0.6848 0.8187 0.3768; neighbours 1 O at 1.14 Å, 1 Ru at 1.89 Å
C ×4 at 0.9478 0.1551 0.3562; neighbours 3 H at 1.09 Å, 1 N at 1.48 Å
C ×4 at 0.1399 0.6773 0.8298; neighbours 3 H at 1.09 Å, 1 N at 1.48 Å
N ×4 at 0.9120 0.2996 0.3170; neighbours 2 H at 1.03 Å, 2 C at 1.48 Å
Cl ×4 at 0.6538 0.3789 0.3475; neighbours 1 Ru at 2.43 Å
Cl ×4 at 0.1161 0.1178 0.1351; neighbours 1 Ru at 2.41 Å
Cl ×4 at 0.2135 0.1148 0.8950; neighbours 1 Ru at 2.41 Å
O ×4 at 0.6978 0.9337 0.3904; neighbours 1 C at 1.14 Å
O ×4 at 0.4049 0.6194 0.3686; neighbours 1 C at 1.13 Å
O ×4 at 0.5282 0.8613 0.5531; neighbours 1 C at 1.14 Å
Volume 272.9 Å³ per formula unit, formation energy -290 kcal/mol

### Ti3V3Ge5
Space group C2/m (No. 12), 44 atoms in the conventional cell
Cell: a = 18.244 Å, b = 5.059 Å, c = 7.781 Å, β = 115.13 °
Ti ×4 at 0.8575 0.5000 0.4686; neighbours 7 Ge at 2.63–2.88 Å, 4 Ti at 3.05 Å, 6 V at 3.13–3.60 Å
Ti ×4 at 0.6432 0.5000 0.7517; neighbours 7 Ge at 2.60–2.87 Å, 4 Ti at 3.05–3.63 Å, 6 V at 3.07–3.39 Å
Ti ×4 at 0.5654 0.5000 0.3071; neighbours 7 Ge at 2.48–2.79 Å, 4 Ti at 3.06–3.63 Å, 4 V at 3.06–3.31 Å
V ×8 at 0.6907 0.2515 0.1911; neighbours 6 Ge at 2.50–2.66 Å, 3 V at 2.51–3.10 Å, 5 Ti at 3.06–3.39 Å
V ×4 at 0.9358 0.5000 0.1803; neighbours 7 Ge at 2.46–2.78 Å, 6 Ti at 3.07–3.60 Å, 2 V at 3.10 Å
Ge ×4 at 0.9334 0.5000 0.8420; neighbours 4 V at 2.46–2.61 Å, 1 Ge at 2.62 Å, 3 Ti at 2.63–2.79 Å
Ge ×4 at 0.5683 0.5000 0.9705; neighbours 3 Ti at 2.48–2.64 Å, 4 V at 2.50–2.78 Å, 1 Ge at 2.72 Å
Ge ×4 at 0.5000 0.7526 0.5000; neighbours 2 Ge at 2.50–2.56 Å, 2 V at 2.58 Å, 6 Ti at 2.61–2.82 Å
Ge ×4 at 0.7146 0.5000 0.5121; neighbours 5 Ti at 2.50–2.88 Å, 4 V at 2.56–2.66 Å
Ge ×4 at 0.7878 0.5000 0.0849; neighbours 5 V at 2.48–2.66 Å, 4 Ti at 2.70–2.87 Å
Volume 162.6 Å³ per formula unit, formation energy -150 kcal/mol

### Na2Ba6Ru2V2O17
Space group P6_3/mmc (No. 194), 58 atoms in the conventional cell
Cell: a = 5.808 Å, c = 29.639 Å
Ba ×2 at 0.0000 0.0000 0.2500; neighbours 12 O at 2.91–2.95 Å
Ba ×2 at 0.0000 0.0000 0.0000; neighbours 12 O at 2.78–3.36 Å
Ba ×4 at 0.6667 0.3333 0.4069; neighbours 10 O at 2.61–2.97 Å
Ba ×4 at 0.6667 0.3333 0.8202; neighbours 12 O at 2.75–3.55 Å
Na ×4 at 0.0000 0.0000 0.8757; neighbours 6 O at 2.24–2.32 Å
V ×4 at 0.6667 0.3333 0.9478; neighbours 4 O at 1.70–1.72 Å
Ru ×4 at 0.6667 0.3333 0.2957; neighbours 6 O at 1.87–2.06 Å, 1 Ru at 2.71 Å
O ×4 at 0.6667 0.3333 0.4950; neighbours 1 V at 1.70 Å, 4 Ba at 2.61–3.36 Å
O ×6 at 0.9744 0.4872 0.2500; neighbours 2 Ru at 2.06 Å, 4 Ba at 2.75–2.91 Å
O ×12 at 0.8234 0.6469 0.1703; neighbours 1 Ru at 1.87 Å, 1 Na at 2.24 Å, 4 Ba at 2.78–2.95 Å
O ×12 at 0.8258 0.6517 0.5730; neighbours 1 V at 1.72 Å, 1 Na at 2.32 Å, 4 Ba at 2.78–3.55 Å
Volume 432.9 Å³ per formula unit, formation energy -1710 kcal/mol
Same arrangement of atoms: Na2Ba6Ru2P2O17, Na2Ba6Ru2As2O17, Na2Ba6Mn2Ru2O17

### Li3TiN2
Space group I4_1md (No. 109), 48 atoms in the conventional cell
Cell: a = 7.599 Å, c = 7.330 Å
Li ×16 at 0.8544 0.2518 0.9515; neighbours 4 N at 2.01–2.17 Å
Li ×4 at 0.0000 0.5000 0.1154; neighbours 4 N at 2.11–2.21 Å
Li ×4 at 0.0000 0.5000 0.8065; neighbours 4 N at 2.10–2.15 Å
Ti ×8 at 0.5000 0.1702 0.9710; neighbours 4 N at 1.93–2.16 Å, 1 Ti at 2.59 Å
N ×8 at 0.5000 0.2622 0.2161; neighbours 1 Ti at 1.93 Å, 7 Li at 2.01–2.15 Å
N ×8 at 0.7206 0.0000 0.9489; neighbours 3 Ti at 2.12–2.16 Å, 5 Li at 2.14–2.21 Å
Volume 52.9 Å³ per formula unit, formation energy -105 kcal/mol

### PrRe3O16
Space group P2_1/c (No. 14), 80 atoms in the conventional cell
Cell: a = 12.412 Å, b = 7.323 Å, c = 13.724 Å, β = 96.64 °
Pr ×4 at 0.3169 0.1059 0.1718; neighbours 10 O at 2.27–3.31 Å
Re ×4 at 0.3447 0.5360 0.3744; neighbours 4 O at 1.70–1.76 Å
Re ×4 at 0.4382 0.6088 0.1136; neighbours 4 O at 1.71–1.74 Å
Re ×4 at 0.1093 0.7894 0.0406; neighbours 4 O at 1.71–1.79 Å
O ×4 at 0.0842 0.5972 0.4310; neighbours 1 Re at 1.71 Å
O ×4 at 0.9936 0.6848 0.0682; neighbours 1 Re at 1.71 Å
O ×4 at 0.4449 0.6735 0.9950; neighbours 1 Re at 1.71 Å
O ×4 at 0.2865 0.3686 0.2961; neighbours 1 Re at 1.73 Å, 1 Pr at 2.63 Å
O ×4 at 0.3353 0.0255 0.9969; neighbours 1 Re at 1.76 Å, 1 Pr at 2.51 Å
O ×4 at 0.5207 0.0566 0.1490; neighbours 1 Re at 1.74 Å, 1 Pr at 2.61 Å
O ×4 at 0.9625 0.8754 0.2619; neighbours 1 O at 1.21 Å
O ×4 at 0.2772 0.7338 0.3454; neighbours 1 Re at 1.70 Å
O ×4 at 0.1597 0.9490 0.1333; neighbours 1 Re at 1.79 Å, 1 Pr at 2.27 Å
O ×4 at 0.3780 0.1042 0.6214; neighbours 1 Re at 1.74 Å, 1 Pr at 2.38 Å
O ×4 at 0.1897 0.0342 0.3152; neighbours 1 Pr at 2.71 Å
O ×4 at 0.2110 0.2792 0.0075; neighbours 1 Pr at 2.78 Å
O ×4 at 0.4299 0.0922 0.3298; neighbours 1 Re at 1.73 Å, 1 Pr at 2.44 Å
O ×4 at 0.3734 0.7771 0.1736; neighbours 1 Re at 1.73 Å, 1 Pr at 2.51 Å
O ×4 at 0.9119 0.8397 0.3294; neighbours 1 O at 1.21 Å, 1 Pr at 3.31 Å
O ×4 at 0.2090 0.6280 0.0323; neighbours 1 Re at 1.72 Å
Volume 309.8 Å³ per formula unit, formation energy -601 kcal/mol